# Lowest-energy products of mixtures of solids, 0 K (computed, from a machine-learned potential)

Gd2O3 + MgO: no products of lower energy found

BI3 + BaI2: no products of lower energy found


Gd2O3 + Pr2O3: no products of lower energy found
10 CrCl3 + 6 Pa = 7 Cr + 3 CrCl2 + 6 PaCl4   -503 ± 18 kcal/mol
3 TiCl4 + 4 Pm = 3 Ti + 4 PmCl3   -334 ± 9 kcal/mol


Gd2O3 + Tb2O3: no products of lower energy found
PdS2 + WS2: no products of lower energy found
FeI2 + SnI4: no products of lower energy found
CsBr + Cd: no products of lower energy found


Gd2O3 + Ac: no products of lower energy found
Ta2O5 + PdO: no products of lower energy found
SnCl2 + ScCl3: no products of lower energy found
BeF2 + Rh: no products of lower energy found


Gd2O3 + Pr: no products of lower energy found

Lu2Te3 + 6 Li → 2 Lu + 3 Li2Te
Formation energies (kJ/mol): Lu2Te3 -761.1; Li 0.0; Lu 0.0; Li2Te -347.7.
ΔE = 2×(0.0) + 3×(-347.7) − 1×(-761.1) − 6×(0.0) ≈ -282 ± 40 kJ/mol

PdSe2 + SrSe: no products of lower energy found

Ta3N5 + 5 Gd → 3 Ta + 5 GdN
Formation energies (kJ/mol): Ta3N5 -811.6; Gd 0.0; Ta 0.0; GdN -337.3.
ΔE = 3×(0.0) + 5×(-337.3) − 1×(-811.6) − 5×(0.0) ≈ -875 ± 110 kJ/mol

MoSe2 + 2 Ca → Mo + 2 CaSe
Formation energies (kJ/mol): MoSe2 -221.0; Ca 0.0; Mo 0.0; CaSe -446.6.
ΔE = 1×(0.0) + 2×(-446.6) − 1×(-221.0) − 2×(0.0) ≈ -672 ± 18 kJ/mol

In2Te3 + 2 La → 2 In + La2Te3
Formation energies (kJ/mol): In2Te3 -190; La 0; In 0; La2Te3 -882.
ΔE = 2×(0) + 1×(-882) − 1×(-190) − 2×(0) = -692 ± 30 kJ/mol


Gd2O3 + Mn: no products of lower energy found
FeF2 + Pb: no products of lower energy found
3 CeF4 + Pr = 3 CeF3 + PrF3   -11.57 ± 0.3 eV
3 GeI2 + 2 Pr = 3 Ge + 2 PrI3   -9.56 ± 0.2 eV
38 SiTe2 + 19 Er2Te3 = 3 Te + 38 ErTe3 + 2 Si19Te8   -8.95 ± 1.5 eV
BI3 + La = B + LaI3   -6.56 ± 0.1 eV
BaSe + Dy2Se3 = BaDy2Se4   -0.48 ± 0.2 eV
3 Yb2Se3 + 2 Lu = 5 YbSe + YbLu2Se4   -7.63 ± 0.7 eV
Ag2O + CeO2: no products of lower energy found
SrCl2 + NiCl2: no products of lower energy found


# Reaction energies between solids at 0 K

Gd2O3 + 2 LuBr3 = 2 GdBr3 + Lu2O3   -163 ± 20 kJ/mol
3 BeI2 + Lu2Te3 = 3 BeTe + 2 LuI3   -48 ± 40 kJ/mol
Al2Te3 + 2 YN = 2 AlN + Y2Te3   -424 ± 30 kJ/mol
3 CaF2 + Y2Te3 = 3 CaTe + 2 YF3   -55 ± 40 kJ/mol
3 SrO + Sc2Se3 = 3 SrSe + Sc2O3   -571 ± 30 kJ/mol
3 MgBr2 + 2 NdI3 = 3 MgI2 + 2 NdBr3   -62 ± 12 kJ/mol


# Lowest-energy products of mixtures of solids, 0 K

Gd2O3 + Hg: no products of lower energy found
BiI3 + Lu -> Bi + LuI3   -4.19 ± 0.1 eV
SiF4 + 2 Be -> Si + 2 BeF2   -4.31 ± 0.14 eV
ReF7 + UF6: no products of lower energy found
Li2S + Hf: no products of lower energy found
TcI4 + SiI4: no products of lower energy found
2 GdCl3 + 3 Ba -> 2 Gd + 3 BaCl2   -5.84 ± 0.2 eV
SbF3 + 3 AgF -> 2 Ag + AgSbF6   -1.40 ± 0.2 eV
BaCl2 + Sr: no products of lower energy found
Er2Te3 + Cs2Te: no products of lower energy found